## Relaxed crystal structures (calculated, ±5 kJ/mol per atom)

Dy2NiSb4
Space group P-4m2 (No. 115), 7 atoms in the conventional cell
Cell: a = 4.280 Å, c = 9.185 Å
Dy ×2 at 0.0000 0.5000 0.7348; neighbours 2 Ni at 3.04 Å, 9 Sb at 3.17–3.38 Å, 4 Dy at 4.28 Å
Ni ×1 at 0.0000 0.0000 0.5000; neighbours 4 Sb at 2.47 Å, 4 Dy at 3.04 Å
Sb ×1 at 0.0000 0.0000 0.0000; neighbours 4 Sb at 3.03 Å, 4 Dy at 3.24 Å
Sb ×1 at 0.5000 0.5000 0.0000; neighbours 4 Sb at 3.03 Å, 4 Dy at 3.24 Å
Sb ×2 at 0.0000 0.5000 0.3664; neighbours 2 Ni at 2.47 Å, 5 Dy at 3.17–3.38 Å
Volume 168.2 Å³ per formula unit, formation energy -591 kJ/mol
Same arrangement of atoms: La2ZnBi4, Nd2FeSb4, Ho2NiSb4, Nd2CoSb4

---

DyNiSb2
Space group P4/nmm (No. 129), 8 atoms in the conventional cell, origin choice 2
Cell: a = 4.294 Å, c = 9.309 Å
Dy ×2 at 0.2500 0.2500 0.7410; neighbours 4 Ni at 3.11 Å, 9 Sb at 3.16–3.60 Å, 4 Dy at 4.29 Å
Ni ×2 at 0.7500 0.2500 0.5000; neighbours 4 Sb at 2.54 Å, 4 Ni at 3.04 Å, 4 Dy at 3.11 Å
Sb ×2 at 0.7500 0.2500 0.0000; neighbours 4 Sb at 3.04 Å, 4 Dy at 3.23 Å
Sb ×2 at 0.2500 0.2500 0.3548; neighbours 4 Ni at 2.54 Å, 5 Dy at 3.16–3.60 Å
Volume 85.8 Å³ per formula unit, formation energy -320 kJ/mol
Same arrangement of atoms: UNiSb2, TbNiSb2, CeCoSb2, PrCoSb2

---

DyNi2Sb2
Space group P4/nmm (No. 129), 10 atoms in the conventional cell, origin choice 2
Cell: a = 4.344 Å, c = 10.017 Å
Dy ×2 at 0.2500 0.2500 0.2355; neighbours 9 Ni at 3.21–3.93 Å, 9 Sb at 3.25–3.65 Å, 4 Dy at 4.34 Å
Ni ×2 at 0.2500 0.7500 0.0000; neighbours 4 Sb at 2.53 Å, 4 Ni at 3.07 Å, 4 Dy at 3.21 Å
Ni ×2 at 0.2500 0.2500 0.6278; neighbours 5 Sb at 2.44–2.52 Å, 5 Dy at 3.36–3.93 Å
Sb ×2 at 0.2500 0.7500 0.5000; neighbours 4 Ni at 2.52 Å, 4 Sb at 3.07 Å, 4 Dy at 3.43 Å
Sb ×2 at 0.2500 0.2500 0.8714; neighbours 5 Ni at 2.44–2.53 Å, 5 Dy at 3.25–3.65 Å
Volume 94.5 Å³ per formula unit, formation energy -325 kJ/mol
Same arrangement of atoms: CePd2Sn2, NdNi2Sn2, ThCu2Sn2, SmNi2Sn2

---

Dy3NiSi3
Space group Imm2 (No. 44), 14 atoms in the conventional cell
Cell: a = 3.921 Å, b = 4.103 Å, c = 17.333 Å
Dy ×2 at 0.0000 0.0000 0.3148; neighbours 7 Si at 2.92–3.05 Å, 10 Dy at 3.65–4.10 Å
Dy ×2 at 0.5000 0.5000 0.1819; neighbours 2 Ni at 2.85 Å, 5 Si at 2.93–3.01 Å, 10 Dy at 3.65–4.10 Å
Dy ×2 at 0.0000 0.5000 0.0016; neighbours 8 Si at 3.03–3.26 Å, 4 Ni at 3.06 Å, 8 Dy at 3.69–4.10 Å
Si ×2 at 0.0000 0.0000 0.1388; neighbours 2 Ni at 2.32 Å, 7 Dy at 2.93–3.14 Å
Si ×2 at 0.5000 0.5000 0.3555; neighbours 2 Si at 2.45 Å, 7 Dy at 2.92–3.26 Å
Si ×2 at 0.0000 0.5000 0.4399; neighbours 1 Ni at 2.21 Å, 2 Si at 2.45 Å, 6 Dy at 2.99–3.03 Å
Ni ×2 at 0.5000 0.0000 0.0675; neighbours 3 Si at 2.21–2.32 Å, 6 Dy at 2.85–3.06 Å
Volume 139.4 Å³ per formula unit, formation energy -561 kJ/mol